## Crystal structures (computed, ±0.7 kcal/mol per atom)

### NiFeS4
Space group P2_1/c (No. 14), 12 atoms in the conventional cell
Cell: a = 5.544 Å, b = 5.524 Å, c = 5.523 Å, β = 90.26 °
Fe ×2; neighbours 6 S at 2.27–2.28 Å
Ni ×2; neighbours 6 S at 2.35–2.40 Å
S ×4; neighbours 1 S at 2.08 Å, 1 Fe at 2.27 Å, 2 Ni at 2.35 Å
S ×4; neighbours 1 S at 2.14 Å, 2 Fe at 2.28 Å, 1 Ni at 2.40 Å
Volume 84.6 Å³ per formula unit, formation energy -67 kcal/mol

---

### Ni2FeS4
Space group Imma (No. 74), 28 atoms in the conventional cell
Cell: a = 6.536 Å, b = 6.740 Å, c = 9.451 Å
Fe ×4; neighbours 6 S at 2.27 Å
Ni ×4; neighbours 4 S at 2.17 Å
Ni ×4; neighbours 6 S at 2.28 Å
S ×8; neighbours 3 Ni at 2.17–2.28 Å, 1 Fe at 2.27 Å
S ×8; neighbours 2 Ni at 2.18–2.29 Å, 2 Fe at 2.27 Å
Volume 104.1 Å³ per formula unit, formation energy -78 kcal/mol